# Crystal structures (calculated, ±0.05 eV/atom)

K2BaBi3O9
Space group P-3m1 (No. 164), 15 atoms in the conventional cell
Cell: a = 5.945 Å, c = 7.287 Å
K ×2 at 0.6667 0.3333 0.3344; neighbours 12 O at 2.97–3.03 Å
Ba ×1 at 0.0000 0.0000 0.0000; neighbours 12 O at 2.91–2.97 Å
Bi ×1 at 0.0000 0.0000 0.5000; neighbours 6 O at 2.10 Å
Bi ×2 at 0.6667 0.3333 0.8301; neighbours 6 O at 2.09–2.12 Å
O ×6 at 0.6745 0.8373 0.3259; neighbours 2 Bi at 2.09 Å, 1 Ba at 2.91 Å, 3 K at 2.97–3.03 Å
O ×3 at 0.0000 0.5000 0.0000; neighbours 2 Bi at 2.12 Å, 2 Ba at 2.97 Å, 2 K at 2.98 Å
Volume 223.0 Å³ per formula unit, formation energy -1.519 eV/atom

---

MgMo3WTe2Se4S2
Space group P1 (No. 1), 13 atoms in the conventional cell
Cell: a = 3.301 Å, b = 3.301 Å, c = 39.145 Å, α = 87.65 °, β = 87.62 °, γ = 60.00 °
Mg ×1 at 0.0889 0.3709 0.3779; neighbours 1 S at 2.72 Å, 1 Se at 2.82 Å
Te ×1 at 0.6396 0.9423 0.7037; neighbours 3 Mo at 2.68 Å, 6 Te at 3.30 Å
Te ×1 at 0.6717 0.9730 0.6074; neighbours 3 Mo at 2.68 Å, 6 Te at 3.30 Å
Mo ×1 at 0.1745 0.4686 0.0987; neighbours 6 Se at 2.52 Å
Mo ×1 at 0.4594 0.7426 0.2632; neighbours 6 Se at 2.53 Å
Mo ×1 at 0.9890 0.2910 0.6556; neighbours 6 Te at 2.68 Å, 6 Mo at 3.30 Å
W ×1 at 0.7179 0.0039 0.4862; neighbours 6 S at 2.43 Å
Se ×1 at 0.1119 0.3956 0.3057; neighbours 3 Mo at 2.53 Å, 1 Mg at 2.82 Å
Se ×1 at 0.5220 0.8155 0.0564; neighbours 3 Mo at 2.52 Å
Se ×1 at 0.4938 0.7884 0.1411; neighbours 3 Mo at 2.53 Å
Se ×1 at 0.1401 0.4228 0.2208; neighbours 3 Mo at 2.53 Å
S ×1 at 0.0642 0.3496 0.4474; neighbours 3 W at 2.44 Å, 1 Mg at 2.72 Å
S ×1 at 0.0382 0.3249 0.5249; neighbours 3 W at 2.43 Å
Volume 369.0 Å³ per formula unit, formation energy -0.566 eV/atom

---

EuZn2Sn2
Space group P2_1/m (No. 11), 10 atoms in the conventional cell
Cell: a = 4.591 Å, b = 4.541 Å, c = 11.223 Å, β = 90.71 °
Eu ×2 at 0.2361 0.2500 0.2461; neighbours 8 Sn at 3.42–3.67 Å, 8 Zn at 3.43–3.77 Å, 4 Eu at 4.54–4.59 Å
Zn ×2 at 0.7542 0.7500 0.3608; neighbours 5 Sn at 2.57–2.78 Å, 4 Eu at 3.43–3.52 Å
Zn ×2 at 0.7847 0.2500 0.9994; neighbours 4 Sn at 2.71–2.75 Å, 2 Zn at 3.01 Å, 4 Eu at 3.44–3.77 Å
Sn ×2 at 0.7138 0.7500 0.1317; neighbours 5 Zn at 2.57–2.75 Å, 4 Eu at 3.42–3.53 Å
Sn ×2 at 0.7453 0.2500 0.5009; neighbours 4 Zn at 2.76–2.78 Å, 4 Sn at 3.20–3.26 Å, 4 Eu at 3.64–3.67 Å
Volume 117.0 Å³ per formula unit, formation energy -0.444 eV/atom

---

CsLiP2O6
Space group Fdd2 (No. 43), 320 atoms in the conventional cell
Cell: a = 18.811 Å, b = 19.347 Å, c = 13.080 Å
Cs ×16 at 0.1241 0.2299 0.9808; neighbours 15 O at 3.08–3.81 Å
Cs ×16 at 0.4987 0.1281 0.7519; neighbours 12 O at 2.94–4.02 Å
Li ×16 at 0.3526 0.7624 0.1971; neighbours 4 O at 1.91–1.95 Å
Li ×16 at 0.5204 0.9069 0.4728; neighbours 4 O at 1.88–1.99 Å
P ×16 at 0.0106 0.1578 0.7514; neighbours 4 O at 1.48–1.61 Å
P ×16 at 0.9211 0.2464 0.9973; neighbours 4 O at 1.47–1.61 Å
P ×16 at 0.3700 0.2235 0.2805; neighbours 4 O at 1.48–1.61 Å
P ×16 at 0.9793 0.8867 0.5339; neighbours 4 O at 1.48–1.60 Å
O ×16 at 0.1794 0.0731 0.9744; neighbours 2 P at 1.61 Å, 3 Cs at 3.21–4.02 Å
O ×16 at 0.1636 0.9961 0.1255; neighbours 2 P at 1.60 Å, 1 Cs at 3.25 Å
O ×16 at 0.4466 0.7781 0.2497; neighbours 1 P at 1.48 Å, 1 Li at 1.92 Å, 2 Cs at 3.06–3.30 Å
O ×16 at 0.0292 0.1094 0.6557; neighbours 2 P at 1.60 Å, 2 Cs at 3.25–3.53 Å
O ×16 at 0.3118 0.1772 0.3134; neighbours 1 P at 1.48 Å, 1 Li at 1.99 Å, 2 Cs at 2.94–3.43 Å
O ×16 at 0.1465 0.2170 0.2129; neighbours 1 P at 1.48 Å, 1 Li at 1.95 Å, 2 Cs at 3.08–3.31 Å
O ×16 at 0.5192 0.1948 0.0126; neighbours 2 P at 1.60 Å, 2 Cs at 3.09–3.67 Å
O ×16 at 0.5848 0.0809 0.9894; neighbours 1 P at 1.48 Å, 1 Li at 1.92 Å, 3 Cs at 3.19–3.79 Å
O ×16 at 0.6037 0.9841 0.7981; neighbours 1 P at 1.48 Å, 1 Li at 1.95 Å, 2 Cs at 2.97–3.47 Å
O ×16 at 0.2937 0.9308 0.7740; neighbours 1 P at 1.47 Å, 1 Li at 1.88 Å, 2 Cs at 3.25–3.34 Å
O ×16 at 0.9864 0.8894 0.8401; neighbours 1 P at 1.48 Å, 1 Li at 1.88 Å, 3 Cs at 3.46–3.61 Å
O ×16 at 0.0507 0.9127 0.5056; neighbours 1 P at 1.48 Å, 1 Li at 1.91 Å, 3 Cs at 3.52–3.81 Å
Volume 148.8 Å³ per formula unit, formation energy -2.592 eV/atom

* * *

### Ce23Ir7Cd4
Space group P6_3mc (No. 186), 68 atoms in the conventional cell
Cell: a = 9.918 Å, c = 22.287 Å
Ce ×6 at 0.2058 0.4115 0.7193; neighbours 3 Ir at 2.85–3.62 Å, 10 Ce at 3.59–3.80 Å, 2 Cd at 3.61 Å
Ce ×6 at 0.7941 0.5882 0.9466; neighbours 2 Ir at 2.83–2.86 Å, 2 Cd at 3.60 Å, 10 Ce at 3.65–3.79 Å
Ce ×6 at 0.2078 0.4156 0.9913; neighbours 1 Cd at 3.37 Å, 11 Ce at 3.54–4.02 Å, 2 Ir at 3.56 Å
Ce ×6 at 0.8715 0.7429 0.6378; neighbours 4 Ir at 2.86–3.53 Å, 1 Cd at 3.36 Å, 10 Ce at 3.47–3.86 Å
Ce ×6 at 0.4591 0.9182 0.8550; neighbours 2 Ir at 3.40–3.57 Å, 2 Cd at 3.40 Å, 10 Ce at 3.51–3.74 Å
Ce ×2 at 0.0000 0.0000 0.9960; neighbours 3 Ir at 2.89 Å, 3 Cd at 3.49 Å, 9 Ce at 3.57–3.86 Å
Ce ×6 at 0.4601 0.9202 0.5846; neighbours 3 Ir at 2.92–2.98 Å, 11 Ce at 3.71–3.78 Å
Ce ×6 at 0.7983 0.5967 0.7829; neighbours 3 Ir at 2.89 Å, 9 Ce at 3.47–3.92 Å, 3 Cd at 3.48–3.54 Å
Ce ×2 at 0.6667 0.3333 0.6436; neighbours 3 Ir at 2.92 Å, 12 Ce at 3.52–4.02 Å
Cd ×2 at 0.0000 0.0000 0.7512; neighbours 3 Cd at 3.07 Å, 9 Ce at 3.36–3.61 Å
Cd ×6 at 0.1055 0.2110 0.8622; neighbours 3 Cd at 3.07–3.14 Å, 9 Ce at 3.37–3.62 Å
Ir ×6 at 0.5205 0.0410 0.7101; neighbours 9 Ce at 2.85–3.53 Å
Ir ×2 at 0.6667 0.3333 0.8640; neighbours 9 Ce at 2.86–3.57 Å
Ir ×6 at 0.1433 0.2866 0.5641; neighbours 9 Ce at 2.83–3.62 Å
Volume 949.2 Å³ per formula unit, formation energy -0.457 eV/atom

---

### MgMoO3
Space group P4mm (No. 99), 5 atoms in the conventional cell
Cell: a = 4.067 Å, c = 3.836 Å
Mg ×1 at 0.0000 0.0000 0.3440; neighbours 4 O at 2.05 Å
Mo ×1 at 0.5000 0.5000 0.4219; neighbours 6 O at 1.90–2.03 Å
O ×2 at 0.0000 0.5000 0.4081; neighbours 2 Mo at 2.03 Å, 2 Mg at 2.05 Å
O ×1 at 0.5000 0.5000 0.9179; neighbours 2 Mo at 1.90–1.93 Å
Volume 63.4 Å³ per formula unit, formation energy -2.031 eV/atom